## Crystal structures (calculated, ±0.7 kcal/mol per atom)

### BaCuSeF
Space group P4/nmm (No. 129), 8 atoms in the conventional cell, origin choice 2
Cell: a = 4.202 Å, c = 9.089 Å
Ba ×2 at 0.2500 0.2500 0.6711; neighbours 4 F at 2.61 Å, 4 Se at 3.36 Å
Cu ×2 at 0.7500 0.2500 0.0000; neighbours 4 Se at 2.53 Å
Se ×2 at 0.2500 0.2500 0.1552; neighbours 4 Cu at 2.53 Å, 4 Ba at 3.36 Å
F ×2 at 0.2500 0.7500 0.5000; neighbours 4 Ba at 2.61 Å
Volume 80.2 Å³ per formula unit, formation energy -214 kcal/mol

---

### Ba2ZnCuSn2F14
Space group P1 (No. 1), 40 atoms in the conventional cell
Cell: a = 5.097 Å, b = 7.922 Å, c = 15.713 Å, α = 88.42 °, β = 84.30 °, γ = 75.70 °
Ba ×1 at 0.2792 0.6728 0.6143; neighbours 8 F at 2.66–2.76 Å
Ba ×1 at 0.0759 0.6821 0.1254; neighbours 11 F at 2.60–3.49 Å
Ba ×1 at 0.7042 0.3256 0.3563; neighbours 9 F at 2.62–3.32 Å
Ba ×1 at 0.9074 0.3737 0.8704; neighbours 10 F at 2.53–3.49 Å
Zn ×1 at 0.4894 0.0680 0.7760; neighbours 6 F at 1.91–2.11 Å
Zn ×1 at 0.4766 0.9410 0.2617; neighbours 5 F at 1.91–2.20 Å
Cu ×1 at 0.4632 0.9955 0.0159; neighbours 3 F at 1.95–2.23 Å
Cu ×1 at 0.6618 0.9020 0.4793; neighbours 2 F at 1.93–1.96 Å
Sn ×1 at 0.1502 0.7948 0.8664; neighbours 7 F at 1.93–2.09 Å
Sn ×1 at 0.0882 0.7280 0.3810; neighbours 5 F at 2.06–2.78 Å
Sn ×1 at 0.8134 0.2561 0.1139; neighbours 6 F at 1.92–1.98 Å
Sn ×1 at 0.9594 0.2225 0.6134; neighbours 6 F at 1.93–1.99 Å
F ×1 at 0.1031 0.0416 0.2991; neighbours 1 Zn at 1.91 Å, 1 Ba at 2.74 Å, 1 Sn at 2.78 Å
F ×1 at 0.4707 0.6137 0.4456; neighbours 1 Sn at 2.26 Å, 2 Ba at 2.66–2.74 Å
F ×1 at 0.7603 0.2216 0.5147; neighbours 1 Sn at 1.94 Å, 1 Ba at 2.62 Å
F ×1 at 0.1653 0.3802 0.5619; neighbours 1 Sn at 1.93 Å, 1 Ba at 2.69 Å
F ×1 at 0.3383 0.8633 0.7507; neighbours 1 Zn at 2.02 Å, 1 Sn at 2.09 Å, 1 Ba at 2.74 Å
F ×1 at 0.4771 0.2783 0.8344; neighbours 1 Zn at 1.91 Å, 2 Ba at 2.61–2.82 Å
F ×1 at 0.9654 0.6536 0.9474; neighbours 1 Sn at 1.99 Å, 2 Ba at 2.65–2.93 Å
F ×1 at 0.0501 0.0289 0.1267; neighbours 1 Sn at 1.92 Å, 1 Ba at 2.72 Å
F ×1 at 0.0692 0.6345 0.7807; neighbours 1 Sn at 2.01 Å, 2 Ba at 2.72–2.76 Å
F ×1 at 0.1284 0.4637 0.3639; neighbours 1 Sn at 2.08 Å, 2 Ba at 2.67–2.86 Å
F ×1 at 0.1893 0.0435 0.8742; neighbours 1 Sn at 2.04 Å, 1 Zn at 2.10 Å, 1 Ba at 2.66 Å
F ×1 at 0.4989 0.6300 0.8668; neighbours 1 Sn at 1.93 Å, 1 Ba at 2.53 Å
F ×1 at 0.8271 0.7585 0.2774; neighbours 1 Zn at 2.03 Å, 1 Sn at 2.17 Å, 1 Ba at 2.60 Å
F ×1 at 0.5576 0.1996 0.2059; neighbours 1 Sn at 1.97 Å, 1 Ba at 2.83 Å
F ×1 at 0.5728 0.8717 0.1406; neighbours 1 Zn at 1.98 Å, 1 Cu at 2.23 Å, 2 Ba at 2.62–3.28 Å
F ×1 at 0.9446 0.3834 0.1991; neighbours 1 Sn at 1.96 Å, 2 Ba at 2.73–2.81 Å
F ×1 at 0.6824 0.1679 0.0138; neighbours 1 Cu at 1.96 Å, 1 Sn at 1.98 Å, 1 Ba at 3.04 Å
F ×1 at 0.7616 0.0639 0.6772; neighbours 1 Zn at 1.97 Å, 1 Sn at 1.99 Å
F ×1 at 0.2516 0.8339 0.9873; neighbours 1 Cu at 1.95 Å, 1 Sn at 2.07 Å, 1 Ba at 2.64 Å
F ×1 at 0.2242 0.0126 0.5726; neighbours 1 Sn at 1.94 Å, 1 Ba at 2.71 Å
F ×1 at 0.0813 0.3274 0.0316; neighbours 1 Sn at 1.96 Å, 2 Ba at 2.75–3.20 Å
F ×1 at 0.1534 0.2200 0.7174; neighbours 1 Sn at 1.99 Å, 1 Zn at 2.11 Å, 1 Ba at 2.76 Å
F ×1 at 0.3558 0.6922 0.2722; neighbours 1 Sn at 2.06 Å, 1 Zn at 2.20 Å, 2 Ba at 2.84–3.32 Å
F ×1 at 0.7493 0.7620 0.5798; neighbours 1 Cu at 1.93 Å, 2 Ba at 2.66–2.72 Å
F ×1 at 0.5470 0.0337 0.3765; neighbours 1 Cu at 1.96 Å, 1 Zn at 2.06 Å, 1 Ba at 2.63 Å
F ×1 at 0.7771 0.9322 0.8504; neighbours 1 Sn at 1.98 Å, 1 Zn at 2.04 Å
F ×1 at 0.6842 0.4164 0.6662; neighbours 1 Sn at 1.95 Å, 2 Ba at 2.69–3.49 Å
F ×1 at 0.5630 0.4787 0.0906; neighbours 1 Sn at 1.95 Å, 2 Ba at 2.62–3.49 Å
Volume 305.9 Å³ per formula unit, formation energy -1366 kcal/mol

---

### Ba2CuTe2F
Space group C2/m (No. 12), 12 atoms in the conventional cell
Cell: a = 7.029 Å, b = 6.925 Å, c = 9.878 Å, β = 103.46 °
Ba ×4 at 0.5896 0.5000 0.7478; neighbours 1 F at 2.38 Å, 1 Cu at 3.34 Å, 4 Te at 3.47–3.59 Å
Cu ×2 at 0.0000 0.5000 0.0000; neighbours 2 Te at 2.42 Å, 2 Ba at 3.34 Å
Te ×4 at 0.8892 0.5000 0.2142; neighbours 1 Cu at 2.42 Å, 4 Ba at 3.47–3.59 Å
F ×2 at 0.5000 0.5000 0.5000; neighbours 2 Ba at 2.38 Å
Volume 233.8 Å³ per formula unit, formation energy -264 kcal/mol

---

### Ba2CuTi2F14
Space group C2/c (No. 15), 76 atoms in the conventional cell
Cell: a = 14.006 Å, b = 5.174 Å, c = 14.954 Å, β = 92.25 °
Ba ×8 at 0.3167 0.4487 0.3830; neighbours 12 F at 2.57–3.19 Å
Ti ×8 at 0.3806 0.4870 0.1296; neighbours 6 F at 1.80–1.92 Å
Cu ×4 at 0.5000 0.0000 0.0000; neighbours 6 F at 1.82–2.34 Å
F ×8 at 0.0030 0.9412 0.6601; neighbours 1 Ti at 1.80 Å, 1 Ba at 2.69 Å
F ×8 at 0.3678 0.2076 0.5586; neighbours 1 Ti at 1.91 Å, 1 Cu at 2.34 Å, 2 Ba at 2.88–2.97 Å
F ×8 at 0.2430 0.9258 0.4246; neighbours 1 Ti at 1.91 Å, 3 Ba at 2.76–3.10 Å
F ×8 at 0.4315 0.0622 0.3960; neighbours 1 Cu at 1.82 Å, 1 Ba at 2.57 Å
F ×8 at 0.3215 0.6723 0.2187; neighbours 1 Ti at 1.86 Å, 2 Ba at 2.72–2.81 Å
F ×8 at 0.3646 0.1990 0.1949; neighbours 1 Ti at 1.80 Å, 2 Ba at 3.04–3.19 Å
F ×8 at 0.0779 0.1764 0.9774; neighbours 1 Ti at 1.92 Å, 1 Cu at 2.03 Å, 1 Ba at 2.77 Å
Volume 270.7 Å³ per formula unit, formation energy -1533 kcal/mol

---

### Ba2Cu2VF12
Space group P-1 (No. 2), 17 atoms in the conventional cell
Cell: a = 5.269 Å, b = 7.060 Å, c = 7.266 Å, α = 65.44 °, β = 69.26 °, γ = 71.70 °
Ba ×2 at 0.2265 0.7889 0.2883; neighbours 12 F at 2.69–3.32 Å
V ×1 at 0.0000 0.5000 0.0000; neighbours 6 F at 1.78–1.88 Å
Cu ×2 at 0.4499 0.2146 0.3298; neighbours 6 F at 1.86–2.24 Å
F ×2 at 0.0294 0.2458 0.9912; neighbours 1 V at 1.78 Å, 2 Ba at 2.93–3.14 Å
F ×2 at 0.0893 0.3765 0.2589; neighbours 1 V at 1.88 Å, 1 Cu at 2.01 Å, 2 Ba at 3.02–3.32 Å
F ×2 at 0.6284 0.5038 0.1366; neighbours 1 V at 1.85 Å, 1 Cu at 2.22 Å, 1 Ba at 2.69 Å
F ×2 at 0.7689 0.0485 0.4350; neighbours 2 Cu at 1.93–2.24 Å, 2 Ba at 2.71 Å
F ×2 at 0.3222 0.3485 0.5318; neighbours 1 Cu at 1.89 Å, 3 Ba at 2.83–3.01 Å
F ×2 at 0.5366 0.0862 0.1317; neighbours 1 Cu at 1.86 Å, 2 Ba at 2.69–2.72 Å
Volume 225.4 Å³ per formula unit, formation energy -1193 kcal/mol

---

### BaZnCuF7
Space group P2_1/c (No. 14), 40 atoms in the conventional cell
Cell: a = 5.477 Å, b = 9.755 Å, c = 9.446 Å, β = 93.05 °
Ba ×4 at 0.2416 0.3181 0.5002; neighbours 12 F at 2.59–3.10 Å
Zn ×4 at 0.8030 0.3999 0.1880; neighbours 6 F at 1.90–2.19 Å
Cu ×4 at 0.3050 0.6146 0.1872; neighbours 6 F at 1.84–1.91 Å
F ×4 at 0.3959 0.4425 0.8788; neighbours 1 Cu at 1.87 Å, 1 Zn at 1.97 Å, 1 Ba at 2.93 Å
F ×4 at 0.1405 0.0456 0.6293; neighbours 1 Cu at 1.87 Å, 1 Zn at 2.03 Å, 1 Ba at 2.99 Å
F ×4 at 0.0250 0.7058 0.2482; neighbours 1 Cu at 1.89 Å, 1 Zn at 2.19 Å, 2 Ba at 2.86–2.91 Å
F ×4 at 0.6140 0.4572 0.6367; neighbours 1 Cu at 1.84 Å, 2 Ba at 2.69–2.72 Å
F ×4 at 0.2386 0.8074 0.5040; neighbours 1 Cu at 1.91 Å, 1 Zn at 2.03 Å, 2 Ba at 2.90–3.10 Å
F ×4 at 0.4767 0.7758 0.2467; neighbours 1 Cu at 1.90 Å, 1 Zn at 2.07 Å, 2 Ba at 2.89–2.92 Å
F ×4 at 0.1165 0.9567 0.1231; neighbours 1 Zn at 1.90 Å, 2 Ba at 2.59 Å
Volume 126.0 Å³ per formula unit, formation energy -618 kcal/mol

---

## Crystal structures (±5 kJ/mol per atom)

### BaCuYFeO5
Space group P4mm (No. 99), 9 atoms in the conventional cell
Cell: a = 3.852 Å, c = 7.676 Å
Ba ×1 at 0.0000 0.0000 0.9920
Y ×1 at 0.0000 0.0000 0.4604
Fe ×1 at 0.5000 0.5000 0.7072
Cu ×1 at 0.5000 0.5000 0.2488
O ×2 at 0.0000 0.5000 0.6413
O ×2 at 0.0000 0.5000 0.2752
O ×1 at 0.5000 0.5000 0.9465
Volume 113.9 Å³ per formula unit, formation energy -2176 kJ/mol
Same arrangement of atoms: BaCuYCrO5, BaCuEuFeO5, BaCuNiYO5, BaCuDyFeO5

---

### Ba6Cu11Fe14S27
Space group P1 (No. 1), 58 atoms in the conventional cell
Cell: a = 10.299 Å, b = 10.316 Å, c = 10.373 Å, α = 89.84 °, β = 89.95 °, γ = 89.96 °
Ba ×1 at 0.3027 0.0002 0.9962
Ba ×1 at 0.6975 0.0013 0.9954
Ba ×1 at 0.0022 0.0030 0.3038
Ba ×1 at 0.0009 0.9988 0.7001
Ba ×1 at 0.0004 0.6967 0.9948
Ba ×1 at 0.0003 0.3030 0.0009
Fe ×1 at 0.3654 0.6344 0.1329
Fe ×1 at 0.6332 0.6333 0.1321
Fe ×1 at 0.3666 0.3657 0.1316
Fe ×1 at 0.6342 0.3651 0.1322
Fe ×1 at 0.6313 0.8674 0.3695
Fe ×1 at 0.6344 0.1361 0.3681
Fe ×1 at 0.1352 0.6343 0.3656
Fe ×1 at 0.8663 0.6330 0.3680
Fe ×1 at 0.3645 0.1364 0.3691
Fe ×1 at 0.5002 0.4983 0.5070
Fe ×1 at 0.6360 0.8609 0.6392
Fe ×1 at 0.1367 0.3629 0.6380
Fe ×1 at 0.3619 0.8616 0.6370
Fe ×1 at 0.8642 0.3631 0.6381
Cu ×1 at 0.1383 0.3627 0.3641
Cu ×1 at 0.8617 0.3624 0.3646
Cu ×1 at 0.3616 0.8574 0.3644
Cu ×1 at 0.1400 0.6383 0.6371
Cu ×1 at 0.6345 0.1451 0.6407
Cu ×1 at 0.8606 0.6380 0.6376
Cu ×1 at 0.3645 0.1433 0.6397
Cu ×1 at 0.6355 0.6359 0.8506
Cu ×1 at 0.3655 0.6350 0.8519
Cu ×1 at 0.6352 0.3650 0.8496
Cu ×1 at 0.3658 0.3649 0.8496
S ×1 at 0.9998 0.9995 0.0046
S ×1 at 0.5005 0.2449 0.0009
S ×1 at 0.2168 0.7802 0.2161
S ×1 at 0.7782 0.7811 0.2219
S ×1 at 0.2210 0.2172 0.2177
S ×1 at 0.7804 0.2166 0.2184
S ×1 at 0.9997 0.5034 0.2436
S ×1 at 0.5005 0.0017 0.2460
S ×1 at 0.5000 0.5000 0.2604
S ×1 at 0.2575 0.4996 0.5001
S ×1 at 0.5004 0.2592 0.4982
S ×1 at 0.0004 0.7580 0.4948
S ×1 at 0.7546 0.9984 0.5009
S ×1 at 0.5011 0.7405 0.5017
S ×1 at 0.7427 0.4993 0.5009
S ×1 at 0.0004 0.2420 0.5043
S ×1 at 0.2455 0.9992 0.5009
S ×1 at 0.5004 0.5012 0.7365
S ×1 at 0.0004 0.4976 0.7567
S ×1 at 0.5001 0.9956 0.7552
S ×1 at 0.2156 0.7855 0.7846
S ×1 at 0.7857 0.7864 0.7844
S ×1 at 0.2137 0.2165 0.7857
S ×1 at 0.7870 0.2162 0.7851
S ×1 at 0.5000 0.7555 0.0048
S ×1 at 0.2460 0.5004 0.0028
S ×1 at 0.7545 0.5008 0.0033
Volume 1102.0 Å³ per formula unit, formation energy -5002 kJ/mol

---

### BaCu2Ga
Space group R-3m (No. 166), 12 atoms in the conventional cell
Cell: a = 4.295 Å, c = 16.762 Å
Ba ×3 at 0.6667 0.3333 0.3333
Ga ×3 at 0.3333 0.6667 0.1667
Cu ×6 at 0.6667 0.3333 0.1462
Volume 89.3 Å³ per formula unit, formation energy -96 kJ/mol